Relaxed crystal structure (computed, from a machine-learned potential, ±0.03 eV per atom)

### Mg6NiNbO8
Space group P4/mmm (No. 123), 16 atoms in the conventional cell
Cell: a = 4.193 Å, c = 8.794 Å
Mg ×1 at 0.0000 0.0000 0.5000; neighbours 6 O at 2.03–2.10 Å
Mg ×1 at 0.5000 0.5000 0.5000; neighbours 6 O at 2.10–2.15 Å
Mg ×4 at 0.0000 0.5000 0.2594; neighbours 6 O at 2.10–2.28 Å
Nb ×1 at 0.5000 0.5000 0.0000; neighbours 6 O at 2.10–2.25 Å
Ni ×1 at 0.0000 0.0000 0.0000; neighbours 6 O at 2.10–2.37 Å
O ×2 at 0.0000 0.0000 0.2691; neighbours 5 Mg at 2.03–2.10 Å, 1 Ni at 2.37 Å
O ×2 at 0.5000 0.5000 0.2555; neighbours 5 Mg at 2.10–2.15 Å, 1 Nb at 2.25 Å
O ×2 at 0.0000 0.5000 0.0000; neighbours 2 Nb at 2.10 Å, 2 Ni at 2.10 Å, 2 Mg at 2.28 Å
O ×2 at 0.0000 0.5000 0.5000; neighbours 6 Mg at 2.10–2.12 Å
Volume 154.6 Å³ per formula unit, formation energy -41.67 eV per formula unit